Relaxed crystal structures (computed, machine-learned potential, ±0.05 eV/atom)

### ZnMo4O8
Space group I4/m (No. 87), 26 atoms in the conventional cell
Cell: a = 9.760 Å, c = 2.882 Å
Zn ×2; neighbours 4 O at 2.02 Å
Mo ×8; neighbours 6 O at 2.01–2.10 Å, 4 Mo at 2.56–2.88 Å
O ×8; neighbours 3 Mo at 2.01 Å
O ×8; neighbours 1 Zn at 2.02 Å, 3 Mo at 2.08–2.10 Å
Volume 137.3 Å³ per formula unit, formation energy -1.874 eV/atom

### PbP2O9
Space group Pc (No. 7), 48 atoms in the conventional cell
Cell: a = 8.798 Å, b = 5.032 Å, c = 15.475 Å, β = 108.44 °
P ×2; neighbours 4 O at 1.52–1.58 Å
P ×2; neighbours 4 O at 1.52–1.58 Å
P ×2; neighbours 4 O at 1.50–1.68 Å
P ×2; neighbours 4 O at 1.51–1.66 Å
Pb ×2; neighbours 6 O at 2.10–2.14 Å
Pb ×2; neighbours 6 O at 2.10–2.14 Å
O ×2; neighbours 1 P at 1.52 Å, 1 Pb at 2.14 Å
O ×2; neighbours 1 P at 1.52 Å, 1 Pb at 2.14 Å
O ×2; neighbours 1 P at 1.53 Å, 1 Pb at 2.10 Å
O ×2; neighbours 1 P at 1.53 Å, 1 Pb at 2.10 Å
O ×2; neighbours 1 P at 1.52 Å, 1 Pb at 2.11 Å
O ×2; neighbours 1 P at 1.53 Å, 1 Pb at 2.11 Å
O ×2; neighbours 1 P at 1.58 Å
O ×2; neighbours 1 P at 1.58 Å
O ×2; neighbours 1 P at 1.50 Å, 1 Pb at 2.12 Å
O ×2; neighbours 1 P at 1.51 Å, 1 Pb at 2.12 Å
O ×2; neighbours 1 P at 1.51 Å, 1 Pb at 2.11 Å
O ×2; neighbours 1 P at 1.51 Å, 1 Pb at 2.11 Å
O ×2; neighbours 1 P at 1.51 Å, 1 Pb at 2.12 Å
O ×2; neighbours 1 P at 1.51 Å, 1 Pb at 2.11 Å
O ×2; neighbours 1 O at 1.33 Å, 1 P at 1.68 Å
O ×2; neighbours 1 O at 1.34 Å, 1 P at 1.66 Å
O ×2; neighbours 1 O at 1.34 Å
O ×2; neighbours 1 O at 1.33 Å
Volume 162.5 Å³ per formula unit, formation energy -1.393 eV/atom

### V3Bi
Space group Pm-3n (No. 223), 8 atoms in the conventional cell
Cell: a = 5.011 Å
V ×6; neighbours 10 V at 2.51–3.07 Å, 4 Bi at 2.80 Å
Bi ×2; neighbours 12 V at 2.80 Å
Volume 62.9 Å³ per formula unit, formation energy 0.074 eV/atom

### KWCPO7
Space group P-1 (No. 2), 22 atoms in the conventional cell
Cell: a = 4.865 Å, b = 6.316 Å, c = 9.624 Å, α = 87.79 °, β = 82.96 °, γ = 85.28 °
K ×2; neighbours 9 O at 2.67–3.41 Å
P ×2; neighbours 4 O at 1.53 Å
W ×2; neighbours 6 O at 1.99–2.09 Å, 1 C at 2.49 Å
C ×2; neighbours 3 O at 1.22–1.34 Å, 1 W at 2.49 Å
O ×2; neighbours 1 C at 1.22 Å, 2 K at 2.67–2.76 Å
O ×2; neighbours 1 C at 1.32 Å, 1 W at 2.08 Å, 2 K at 2.87–3.28 Å
O ×2; neighbours 1 C at 1.34 Å, 1 W at 2.00 Å, 1 K at 2.95 Å
O ×2; neighbours 1 P at 1.54 Å, 1 W at 1.99 Å, 2 K at 2.89–3.41 Å
O ×2; neighbours 1 P at 1.54 Å, 1 W at 2.00 Å, 1 K at 2.81 Å
O ×2; neighbours 1 P at 1.53 Å, 1 W at 2.01 Å
O ×2; neighbours 1 P at 1.53 Å, 1 W at 2.09 Å, 1 K at 3.10 Å
Volume 146.2 Å³ per formula unit, formation energy -2.031 eV/atom

### K2SnS6O21
Space group P-3 (No. 147), 60 atoms in the conventional cell
Cell: a = 9.812 Å, c = 10.533 Å
K ×2; neighbours 9 O at 2.72–2.95 Å
K ×2; neighbours 9 O at 2.68–3.35 Å
Sn ×2; neighbours 6 O at 2.02 Å
S ×6; neighbours 4 O at 1.41–1.63 Å
S ×6; neighbours 4 O at 1.42–1.62 Å
O ×6; neighbours 1 S at 1.51 Å, 1 Sn at 2.02 Å
O ×6; neighbours 1 S at 1.50 Å, 1 Sn at 2.02 Å
O ×6; neighbours 2 S at 1.62 Å, 1 K at 3.35 Å
O ×6; neighbours 1 S at 1.42 Å, 2 K at 2.73–2.89 Å
O ×6; neighbours 1 S at 1.42 Å, 1 K at 2.68 Å
O ×6; neighbours 1 S at 1.41 Å, 1 K at 2.72 Å
O ×6; neighbours 1 S at 1.42 Å, 1 K at 2.95 Å
Volume 439.1 Å³ per formula unit, formation energy -1.619 eV/atom

### LiCrO2
Space group Fd-3m (No. 227), 64 atoms in the conventional cell
Cell: a = 8.195 Å
Li ×16; neighbours 6 O at 2.11 Å
Cr ×16; neighbours 6 O at 1.99 Å
O ×32; neighbours 3 Cr at 1.99 Å, 3 Li at 2.11 Å
Volume 34.4 Å³ per formula unit, formation energy -2.411 eV/atom

### Na6Ni2C4SO16
Space group Fd-3 (No. 203), 232 atoms in the conventional cell
Cell: a = 13.715 Å
Na ×48; neighbours 6 O at 2.32–2.44 Å
Ni ×16; neighbours 6 O at 2.07 Å
C ×32; neighbours 3 O at 1.28 Å
S ×8; neighbours 4 O at 1.48 Å
O ×32; neighbours 1 S at 1.48 Å, 3 Na at 2.44 Å
O ×96; neighbours 1 C at 1.28 Å, 1 Ni at 2.07 Å, 2 Na at 2.32–2.39 Å
Volume 322.5 Å³ per formula unit, formation energy -1.842 eV/atom

### ZnHoTi2O6
Space group Pc (No. 7), 20 atoms in the conventional cell
Cell: a = 5.218 Å, b = 5.422 Å, c = 9.175 Å, β = 124.27 °
Ho ×2; neighbours 9 O at 2.22–3.16 Å
Ti ×2; neighbours 6 O at 1.85–2.06 Å
Ti ×2; neighbours 6 O at 1.91–2.07 Å
Zn ×2; neighbours 3 O at 1.97–2.06 Å
O ×2; neighbours 2 Ti at 1.91–2.02 Å, 2 Ho at 2.25–3.16 Å
O ×2; neighbours 2 Ti at 1.85–2.01 Å, 1 Ho at 2.22 Å
O ×2; neighbours 2 Ti at 1.91–1.94 Å, 1 Ho at 2.23 Å
O ×2; neighbours 2 Ti at 2.03–2.07 Å, 1 Zn at 2.06 Å, 2 Ho at 2.49–2.66 Å
O ×2; neighbours 1 Zn at 2.05 Å, 2 Ti at 2.06 Å, 2 Ho at 2.49–2.64 Å
O ×2; neighbours 1 Zn at 1.97 Å, 2 Ti at 2.03–2.07 Å, 1 Ho at 2.24 Å
Volume 107.3 Å³ per formula unit, formation energy -3.097 eV/atom